# Relaxed crystal structures (calculated, from a machine-learned potential, ±0.05 eV/atom)

### Ca2MgSi2O7
Space group P-42_1m (No. 113), 24 atoms in the conventional cell
Cell: a = 7.799 Å, c = 4.972 Å
Ca ×4 at 0.1676 0.3324 0.9951; neighbours 8 O at 2.40–2.70 Å
Mg ×2 at 0.0000 0.0000 0.5000; neighbours 4 O at 1.91 Å
Si ×4 at 0.6406 0.8594 0.5682; neighbours 4 O at 1.60–1.66 Å
O ×8 at 0.6850 0.4184 0.2822; neighbours 1 Si at 1.62 Å, 1 Mg at 1.91 Å, 2 Ca at 2.40–2.67 Å
O ×4 at 0.8591 0.3591 0.7529; neighbours 1 Si at 1.60 Å, 3 Ca at 2.46–2.70 Å
O ×2 at 0.0000 0.5000 0.3135; neighbours 2 Si at 1.66 Å, 2 Ca at 2.43 Å
Volume 151.2 Å³ per formula unit, formation energy -3.361 eV/atom

---

### Na6Y4Sn4Si5S7O48
Space group P1 (No. 1), 222 atoms in the conventional cell
Cell: a = 8.791 Å, b = 15.263 Å, c = 22.433 Å, α = 90.24 °, β = 90.95 °, γ = 90.42 °
Na: neighbours 5 to 8 O at 2.21–3.04 Å
Y: neighbours 6 to 8 O at 2.04–3.16 Å
Si: neighbours 4 O at 1.56–1.68 Å
Sn: neighbours 6 O at 1.91–2.84 Å
S: neighbours 4 O at 1.43–1.52 Å
O: neighbours 0 to 1 S at 1.43–1.52 Å, 0 to 2 Y at 2.04–3.16 Å, 0 to 1 Sn at 1.91–2.84 Å, 0 to 2 Na at 2.21–3.04 Å, 0 to 1 Si at 1.56–1.68 Å
Volume 1003.2 Å³ per formula unit, formation energy -2.378 eV/atom

---

### Sm2RuAg
Space group Fm-3m (No. 225), 16 atoms in the conventional cell
Cell: a = 7.057 Å
Sm ×8 at 0.7500 0.7500 0.7500; neighbours 4 Ru at 3.06 Å, 4 Ag at 3.06 Å, 6 Sm at 3.53 Å
Ag ×4 at 0.0000 0.5000 0.5000; neighbours 8 Sm at 3.06 Å, 6 Ru at 3.53 Å
Ru ×4 at 0.5000 0.5000 0.5000; neighbours 8 Sm at 3.06 Å, 6 Ag at 3.53 Å
Volume 87.8 Å³ per formula unit, formation energy -0.248 eV/atom

---

### Ba3SbN
Space group Pm-3m (No. 221), 5 atoms in the conventional cell
Cell: a = 5.468 Å
Ba ×3 at 0.5000 0.0000 0.0000; neighbours 2 N at 2.73 Å, 4 Sb at 3.87 Å
Sb ×1 at 0.5000 0.5000 0.5000; neighbours 12 Ba at 3.87 Å
N ×1 at 0.0000 0.0000 0.0000; neighbours 6 Ba at 2.73 Å
Volume 163.5 Å³ per formula unit, formation energy -0.970 eV/atom

---

### NbVRe
Space group Fmm2 (No. 42), 12 atoms in the conventional cell
Cell: a = 3.111 Å, b = 4.477 Å, c = 13.119 Å
Nb ×4 at 0.5000 0.0000 0.5003; neighbours 6 Nb at 2.73–3.11 Å, 4 V at 2.74–3.18 Å, 4 Re at 2.75–3.19 Å
V ×4 at 0.0000 0.0000 0.6723; neighbours 4 Re at 2.56–3.03 Å, 6 V at 2.73–3.11 Å, 4 Nb at 2.74–3.18 Å
Re ×4 at 0.5000 0.0000 0.8275; neighbours 4 V at 2.56–3.03 Å, 6 Re at 2.73–3.11 Å, 4 Nb at 2.75–3.19 Å
Volume 45.7 Å³ per formula unit, formation energy -0.159 eV/atom

---

### RbNdP4O12
Space group Cc (No. 9), 216 atoms in the conventional cell
Cell: a = 15.095 Å, b = 21.315 Å, c = 13.075 Å, β = 125.24 °
Rb ×4 at 0.3944 0.1102 0.5068; neighbours 12 O at 2.96–3.72 Å
Rb ×4 at 0.4743 0.2495 0.2182; neighbours 12 O at 2.95–3.71 Å
Rb ×4 at 0.9944 0.0026 0.2741; neighbours 12 O at 2.96–3.71 Å
Nd ×4 at 0.7483 0.8745 0.2499; neighbours 8 O at 2.38–2.52 Å
Nd ×4 at 0.4376 0.6882 0.3740; neighbours 8 O at 2.40–2.49 Å
Nd ×4 at 0.3126 0.0619 0.1263; neighbours 8 O at 2.40–2.50 Å
P ×4 at 0.5819 0.9979 0.2556; neighbours 4 O at 1.47–1.61 Å
P ×4 at 0.5675 0.7545 0.2343; neighbours 4 O at 1.48–1.61 Å
P ×4 at 0.8037 0.1175 0.5106; neighbours 4 O at 1.48–1.60 Å
P ×4 at 0.5450 0.6307 0.9909; neighbours 4 O at 1.48–1.61 Å
P ×4 at 0.7008 0.7117 0.6765; neighbours 4 O at 1.48–1.62 Å
P ×4 at 0.3408 0.8365 0.4232; neighbours 4 O at 1.47–1.61 Å
P ×4 at 0.2767 0.0398 0.8261; neighbours 4 O at 1.48–1.61 Å
P ×4 at 0.1784 0.9113 0.0805; neighbours 4 O at 1.48–1.60 Å
P ×4 at 0.2159 0.2052 0.1870; neighbours 4 O at 1.48–1.60 Å
P ×4 at 0.5833 0.0918 0.4107; neighbours 4 O at 1.48–1.61 Å
P ×4 at 0.4193 0.6572 0.0845; neighbours 4 O at 1.47–1.62 Å
P ×4 at 0.7850 0.0425 0.3200; neighbours 4 O at 1.47–1.61 Å
O ×4 at 0.6043 0.0220 0.3852; neighbours 2 P at 1.60 Å
O ×4 at 0.4636 0.7277 0.1044; neighbours 2 P at 1.60 Å, 1 Rb at 3.62 Å
O ×4 at 0.8178 0.0524 0.4599; neighbours 2 P at 1.60 Å, 1 Rb at 3.57 Å
O ×4 at 0.6138 0.6948 0.0451; neighbours 2 P at 1.60 Å, 1 Rb at 3.71 Å
O ×4 at 0.2237 0.1854 0.8056; neighbours 2 P at 1.60 Å, 1 Rb at 3.53 Å
O ×4 at 0.3577 0.9019 0.3753; neighbours 2 P at 1.59 Å
O ×4 at 0.1733 0.0638 0.6928; neighbours 2 P at 1.60 Å, 1 Rb at 3.71 Å
O ×4 at 0.2402 0.8455 0.1316; neighbours 2 P at 1.60 Å, 1 Rb at 3.65 Å
O ×4 at 0.6627 0.7074 0.2634; neighbours 2 P at 1.60 Å, 1 Rb at 3.72 Å
O ×4 at 0.6764 0.1316 0.4159; neighbours 2 P at 1.60 Å, 1 Rb at 3.63 Å
O ×4 at 0.5102 0.6175 0.0832; neighbours 2 P at 1.60–1.62 Å, 1 Rb at 3.60 Å
O ×4 at 0.6553 0.0445 0.2377; neighbours 2 P at 1.60 Å
O ×4 at 0.4662 0.0097 0.1519; neighbours 1 P at 1.49 Å, 1 Nd at 2.41 Å, 1 Rb at 2.99 Å
O ×4 at 0.5516 0.7463 0.3349; neighbours 1 P at 1.48 Å, 1 Nd at 2.40 Å
O ×4 at 0.3620 0.6686 0.4955; neighbours 1 P at 1.48 Å, 1 Nd at 2.47 Å, 1 Rb at 2.95 Å
O ×4 at 0.1178 0.0786 0.0074; neighbours 1 P at 1.49 Å, 1 Nd at 2.43 Å, 1 Rb at 3.04 Å
O ×4 at 0.2732 0.2653 0.7030; neighbours 1 P at 1.48 Å, 1 Nd at 2.40 Å
O ×4 at 0.3309 0.8485 0.5285; neighbours 1 P at 1.49 Å, 1 Nd at 2.40 Å, 1 Rb at 3.00 Å
O ×4 at 0.3283 0.9864 0.8057; neighbours 1 P at 1.49 Å, 1 Nd at 2.44 Å, 1 Rb at 3.02 Å
O ×4 at 0.5652 0.4014 0.9700; neighbours 1 P at 1.48 Å, 1 Nd at 2.48 Å, 1 Rb at 2.96 Å
O ×4 at 0.7639 0.7671 0.1929; neighbours 1 P at 1.49 Å, 1 Nd at 2.46 Å, 1 Rb at 3.02 Å
O ×4 at 0.6023 0.0933 0.5354; neighbours 1 P at 1.48 Å, 1 Nd at 2.46 Å, 1 Rb at 2.96 Å
O ×4 at 0.8156 0.1543 0.9588; neighbours 1 P at 1.48 Å, 1 Nd at 2.38 Å
O ×4 at 0.8233 0.9788 0.3159; neighbours 1 P at 1.49 Å, 1 Nd at 2.42 Å, 1 Rb at 2.98 Å
O ×4 at 0.6255 0.9339 0.2758; neighbours 1 P at 1.47 Å, 1 Nd at 2.42 Å, 1 Rb at 3.36 Å
O ×4 at 0.5885 0.8164 0.2011; neighbours 1 P at 1.48 Å, 1 Nd at 2.45 Å, 1 Rb at 2.98 Å
O ×4 at 0.8297 0.1033 0.6358; neighbours 1 P at 1.48 Å, 1 Nd at 2.46 Å, 2 Rb at 3.06–3.61 Å
O ×4 at 0.4484 0.6464 0.8647; neighbours 1 P at 1.48 Å, 1 Nd at 2.52 Å, 2 Rb at 3.10–3.59 Å
O ×4 at 0.5816 0.7162 0.5910; neighbours 1 P at 1.48 Å, 1 Nd at 2.45 Å, 1 Rb at 3.01 Å
O ×4 at 0.4235 0.7924 0.4411; neighbours 1 P at 1.47 Å, 1 Nd at 2.44 Å, 1 Rb at 3.36 Å
O ×4 at 0.2377 0.0314 0.9062; neighbours 1 P at 1.48 Å, 1 Nd at 2.50 Å, 2 Rb at 3.11–3.58 Å
O ×4 at 0.2521 0.9525 0.0704; neighbours 1 P at 1.48 Å, 1 Nd at 2.46 Å, 2 Rb at 3.03–3.70 Å
O ×4 at 0.2839 0.1480 0.2309; neighbours 1 P at 1.48 Å, 1 Nd at 2.47 Å, 2 Rb at 3.08–3.68 Å
O ×4 at 0.4792 0.1148 0.2993; neighbours 1 P at 1.48 Å, 1 Nd at 2.48 Å, 2 Rb at 3.05–3.61 Å
O ×4 at 0.4302 0.6362 0.1988; neighbours 1 P at 1.47 Å, 1 Nd at 2.49 Å, 1 Rb at 2.99 Å
O ×4 at 0.8217 0.0972 0.2855; neighbours 1 P at 1.47 Å, 1 Nd at 2.41 Å, 1 Rb at 3.37 Å
Volume 286.3 Å³ per formula unit, formation energy -2.773 eV/atom